Relaxed crystal structures (calculated, ±0.05 eV per atom)

### Ca3Nb3N5
Space group P-1 (No. 2), 22 atoms in the conventional cell
Cell: a = 5.933 Å, b = 7.279 Å, c = 8.410 Å, α = 106.22 °, β = 103.09 °, γ = 99.89 °
Ca ×2 at 0.7981 0.4645 0.6108; neighbours 4 N at 2.37–2.56 Å
Ca ×2 at 0.6945 0.8569 0.8928; neighbours 6 N at 2.38–2.76 Å
Ca ×2 at 0.6637 0.6318 0.1985; neighbours 5 N at 2.43–2.86 Å
Nb ×2 at 0.8823 0.3047 0.9447; neighbours 4 N at 1.92–2.14 Å, 1 Nb at 2.73 Å
Nb ×2 at 0.7541 0.9971 0.5690; neighbours 5 N at 2.00–2.70 Å, 1 Nb at 2.78 Å
Nb ×2 at 0.1841 0.8794 0.7064; neighbours 4 N at 1.95–2.11 Å, 1 Nb at 2.78 Å
N ×2 at 0.0186 0.0771 0.8229; neighbours 3 Nb at 2.03–2.20 Å, 3 Ca at 2.47–2.66 Å
N ×2 at 0.9228 0.7424 0.4937; neighbours 3 Nb at 1.95–2.70 Å, 3 Ca at 2.43–2.56 Å
N ×2 at 0.7602 0.5445 0.8956; neighbours 2 Nb at 2.11–2.14 Å, 4 Ca at 2.37–2.67 Å
N ×2 at 0.4567 0.8435 0.5927; neighbours 3 Nb at 2.00–2.32 Å, 2 Ca at 2.40–2.56 Å
N ×2 at 0.2983 0.7681 0.9094; neighbours 2 Nb at 1.92–2.11 Å, 3 Ca at 2.38–2.86 Å
Volume 164.4 Å³ per formula unit, formation energy -9.56 eV per formula unit

### CaNbNO2
Space group P2_1 (No. 4), 20 atoms in the conventional cell
Cell: a = 5.564 Å, b = 5.704 Å, c = 7.776 Å, β = 90.07 °
Ca ×2 at 0.2534 0.4602 0.9973; neighbours 5 O at 2.32–2.77 Å, 3 N at 2.41–2.79 Å
Ca ×2 at 0.2405 0.5531 0.5016; neighbours 5 O at 2.37–2.70 Å, 3 N at 2.44–2.76 Å
Nb ×2 at 0.2735 0.0165 0.7539; neighbours 2 N at 1.82–2.30 Å, 4 O at 2.02–2.09 Å
Nb ×2 at 0.2371 0.0243 0.2570; neighbours 2 N at 1.82–2.29 Å, 4 O at 2.02–2.08 Å
N ×2 at 0.5353 0.1979 0.7959; neighbours 2 Nb at 1.82–2.29 Å, 3 Ca at 2.41–2.76 Å
N ×2 at 0.9465 0.7819 0.7011; neighbours 2 Nb at 1.82–2.30 Å, 3 Ca at 2.44–2.79 Å
O ×2 at 0.1601 0.0181 0.0000; neighbours 2 Nb at 2.02–2.04 Å, 2 Ca at 2.32–2.57 Å
O ×2 at 0.3442 0.9622 0.5006; neighbours 2 Nb at 2.02–2.03 Å, 2 Ca at 2.37–2.40 Å
O ×2 at 0.9586 0.7873 0.2985; neighbours 2 Nb at 2.05–2.08 Å, 3 Ca at 2.44–2.77 Å
O ×2 at 0.5486 0.1986 0.2045; neighbours 2 Nb at 2.04–2.09 Å, 3 Ca at 2.35–2.74 Å
Volume 61.7 Å³ per formula unit, formation energy -12.26 eV per formula unit

### CaNi2N2
Space group P-4m2 (No. 115), 5 atoms in the conventional cell
Cell: a = 3.475 Å, c = 6.044 Å
Ca ×1 at 0.5000 0.5000 0.0000; neighbours 4 N at 2.43 Å
Ni ×2 at 0.0000 0.0000 0.7024; neighbours 2 N at 1.74 Å
N ×2 at 0.0000 0.5000 0.2809; neighbours 2 Ni at 1.74 Å, 2 Ca at 2.43 Å
Volume 73.0 Å³ per formula unit, formation energy 0.38 eV per formula unit